Crystal structures of Nb6UO16 (computed, from a machine-learned potential, ±15 kJ/mol)

1) P1, 325.1 Å³ per formula unit, energy above the lowest 237.6 kJ/mol
   U: 8 O at 2.14–2.84 Å
   Nb: 5 to 6 O at 1.80–2.82 Å, 0 to 1 Nb at 2.78 Å
   O: 1 to 3 Nb at 1.80–2.82 Å, 0 to 2 U at 2.14–2.84 Å

2) C2, 306.3 Å³ per formula unit, energy above the lowest 0.0 kJ/mol
   U: 8 O at 2.27–2.84 Å
   Nb: 6 O at 1.80–2.28 Å
   O: 1 to 3 Nb at 1.80–2.28 Å, 0 to 2 U at 2.27–2.84 Å

3) P1, 358.1 Å³ per formula unit, energy above the lowest 442.8 kJ/mol
   U: 6 O at 2.21–2.30 Å
   Nb: 4 to 6 O at 1.71–2.27 Å
   O: 1 to 3 Nb at 1.71–2.27 Å, 0 to 1 U at 2.21–2.30 Å

---

Crystal structures of NbBr3O (±0.8 kcal/mol)

A) P2_1/c, 129.5 Å³ per formula unit, relative energy 0.0 kcal/mol
   Nb: 2 O at 1.76–2.18 Å, 4 Br at 2.43–2.69 Å
   Br: 1 Nb at 2.43 Å
   Br: 1 Nb at 2.43 Å
   Br: 2 Nb at 2.69 Å
   O: 2 Nb at 1.76–2.18 Å
B) P-42_1m, 129.3 Å³ per formula unit, relative energy 0.0 kcal/mol
   Nb: 2 O at 1.76–2.18 Å, 4 Br at 2.43–2.69 Å
   Br: 2 Nb at 2.69 Å
   Br: 1 Nb at 2.43 Å
   O: 2 Nb at 1.76–2.18 Å

---

Crystal structures of NbCo2 (±7 meV/atom)

1) P6_3/mmc, 38.1 Å³ per formula unit, energy above the lowest 0 meV/atom
   Nb: 12 Co at 2.78 Å, 4 Nb at 2.88–2.93 Å
   Co: 6 Co at 2.39 Å, 6 Nb at 2.80 Å
   Co: 6 Co at 2.35–2.41 Å, 6 Nb at 2.78 Å

2) P6_3/mmc, 38.1 Å³ per formula unit, energy above the lowest 1 meV/atom
   Nb: 12 Co at 2.78–2.80 Å, 4 Nb at 2.86–2.92 Å
   Nb: 12 Co at 2.78–2.79 Å, 4 Nb at 2.92 Å
   Co: 6 Co at 2.38 Å, 6 Nb at 2.79 Å
   Co: 6 Co at 2.38 Å, 6 Nb at 2.78 Å
   Co: 6 Co at 2.34–2.42 Å, 6 Nb at 2.79 Å

3) Fd-3m, 38.1 Å³ per formula unit, energy above the lowest 5 meV/atom
   Nb: 12 Co at 2.79 Å, 4 Nb at 2.91 Å
   Co: 6 Co at 2.38 Å, 6 Nb at 2.79 Å

---

Crystal structures of NbCo3

1) P6_3/mmc, 48.0 Å³ per formula unit, energy above the lowest 0 meV/atom; a = 5.168 Å, c = 4.148 Å
   Nb: 12 Co at 2.59 Å, 6 Nb at 3.63 Å
   Co: 8 Co at 2.46–2.71 Å, 4 Nb at 2.59 Å
2) P6_3mc, 49.4 Å³ per formula unit, energy above the lowest 64 meV/atom; a = 4.707 Å, c = 15.458 Å
   Nb: 12 to 15 Co at 2.68–2.94 Å, 1 to 4 Nb at 2.93–2.97 Å
   Co: 6 to 12 Co at 2.32–2.79 Å, 3 to 6 Nb at 2.68–2.94 Å
3) Pm-3m, 48.1 Å³ per formula unit, energy above the lowest 11 meV/atom; a = 3.636 Å
   Nb: 12 Co at 2.57 Å, 6 Nb at 3.64 Å
   Co: 8 Co at 2.57 Å, 4 Nb at 2.57 Å
4) P-3m1, 49.4 Å³ per formula unit, energy above the lowest 76 meV/atom; a = 4.711 Å, c = 15.410 Å
   Nb: 12 to 15 Co at 2.68–2.89 Å, 1 to 4 Nb at 2.84–2.95 Å
   Co: 6 to 13 Co at 2.30–2.81 Å, 2 to 6 Nb at 2.68–2.89 Å

---

Crystal structures of NbCoTe2 (±0.6 kcal/mol)

1) P2_1/c, 88.6 Å³ per formula unit, relative energy 0.0 kcal/mol; a = 8.103 Å, b = 6.272 Å, c = 7.812 Å, β = 116.7 °
   Nb (0.517, 0.519, 0.309): 4 Co at 2.62–2.91 Å, 6 Te at 2.80–3.58 Å, 3 Nb at 3.13–3.24 Å
   Co (0.614, 0.147, 0.559): 1 Co at 2.48 Å, 4 Te at 2.53–2.61 Å, 4 Nb at 2.62–2.91 Å
   Te (0.731, 0.745, 0.142): 2 Co at 2.59–2.61 Å, 4 Nb at 2.80–3.58 Å
   Te (0.821, 0.252, 0.908): 2 Co at 2.53–2.56 Å, 2 Nb at 2.80–2.87 Å
2) Cmce, 88.5 Å³ per formula unit, relative energy 0.4 kcal/mol; a = 7.811 Å, b = 14.458 Å, c = 6.266 Å
   Nb (0.706, 0.000, 0.500): 4 Co at 2.62–2.88 Å, 6 Te at 2.79–3.22 Å, 3 Nb at 3.21 Å
   Co (0.500, 0.440, 0.645): 1 Co at 2.51 Å, 4 Te at 2.54–2.58 Å, 4 Nb at 2.62–2.88 Å
   Te (0.750, 0.338, 0.750): 2 Co at 2.54 Å, 2 Nb at 2.84 Å
   Te (0.000, 0.113, 0.747): 2 Co at 2.57 Å, 4 Nb at 2.79–3.22 Å

---

Crystal structures of NbFe2 (±7 meV/atom)

1) P6_3/mmc, 39.9 Å³ per formula unit, energy above the lowest 7 meV/atom
   Nb: 12 Fe at 2.81–2.84 Å, 4 Nb at 2.95–2.98 Å
   Fe: 6 Fe at 2.42 Å, 6 Nb at 2.83 Å
   Fe: 6 Fe at 2.39–2.45 Å, 6 Nb at 2.81–2.84 Å

2) Fd-3m, 39.8 Å³ per formula unit, energy above the lowest 0 meV/atom
   Nb: 12 Fe at 2.83 Å, 4 Nb at 2.96 Å
   Fe: 6 Fe at 2.41 Å, 6 Nb at 2.83 Å

3) P6_3/mmc, 39.8 Å³ per formula unit, energy above the lowest 3 meV/atom
   Nb: 12 Fe at 2.81–2.84 Å, 4 Nb at 2.95–2.97 Å
   Nb: 12 Fe at 2.83 Å, 4 Nb at 2.95 Å
   Fe: 6 Fe at 2.41–2.43 Å, 6 Nb at 2.83 Å
   Fe: 6 Fe at 2.41 Å, 6 Nb at 2.83 Å
   Fe: 6 Fe at 2.39–2.44 Å, 6 Nb at 2.81–2.83 Å